# Crystal structure (computed, ±0.7 kcal/mol per atom)

Sr2IrO4
Space group P1 (No. 1), 56 atoms in the conventional cell
Cell: a = 7.228 Å, b = 8.069 Å, c = 15.875 Å, α = 95.97 °, β = 93.95 °, γ = 90.87 °
Sr ×1 at 0.0598 0.8355 0.9627; neighbours 6 O at 2.40–2.90 Å
Sr ×1 at 0.9259 0.0549 0.7496; neighbours 5 O at 2.45–2.58 Å
Sr ×1 at 0.2924 0.3060 0.8646; neighbours 7 O at 2.38–3.20 Å
Sr ×1 at 0.9192 0.7878 0.4544; neighbours 7 O at 2.42–3.29 Å
Sr ×1 at 0.4387 0.7515 0.5844; neighbours 8 O at 2.41–3.33 Å
Sr ×1 at 0.0076 0.5585 0.2179; neighbours 9 O at 2.44–3.37 Å
Sr ×1 at 0.2472 0.4079 0.4446; neighbours 8 O at 2.40–3.14 Å
Sr ×1 at 0.6989 0.8056 0.1064; neighbours 7 O at 2.49–2.93 Å
Sr ×1 at 0.5692 0.2420 0.0876; neighbours 7 O at 2.41–2.74 Å
Sr ×1 at 0.6982 0.5691 0.7829; neighbours 7 O at 2.41–2.92 Å
Sr ×1 at 0.1106 0.5332 0.6761; neighbours 8 O at 2.34–3.18 Å
Sr ×1 at 0.3941 0.9379 0.3951; neighbours 7 O at 2.49–2.90 Å
Sr ×1 at 0.7429 0.4550 0.5069; neighbours 8 O at 2.38–3.38 Å
Sr ×1 at 0.5560 0.5719 0.2983; neighbours 8 O at 2.41–3.14 Å
Sr ×1 at 0.8262 0.1116 0.3109; neighbours 8 O at 2.38–3.38 Å
Sr ×1 at 0.8877 0.3306 0.9637; neighbours 6 O at 2.37–2.60 Å
Ir ×1 at 0.4324 0.2321 0.6754; neighbours 4 O at 1.84–2.00 Å
Ir ×1 at 0.2410 0.9151 0.1720; neighbours 3 O at 1.88–2.01 Å, 2 Ir at 2.49–2.57 Å
Ir ×1 at 0.1101 0.1717 0.1189; neighbours 2 O at 1.83 Å, 2 Ir at 2.49–2.56 Å
Ir ×1 at 0.3633 0.8862 0.8140; neighbours 4 O at 1.85–1.98 Å, 1 Ir at 2.55 Å
Ir ×1 at 0.3473 0.2006 0.2477; neighbours 3 O at 1.83–1.98 Å, 2 Ir at 2.56 Å
Ir ×1 at 0.6385 0.9794 0.9178; neighbours 3 O at 1.87–1.99 Å, 1 Ir at 2.55 Å
Ir ×1 at 0.0745 0.1198 0.5449; neighbours 3 O at 1.84–2.08 Å, 1 Ir at 2.31 Å
Ir ×1 at 0.7682 0.1168 0.5770; neighbours 2 O at 1.81–1.93 Å, 1 Ir at 2.31 Å
O ×1 at 0.4945 0.0233 0.1896; neighbours 2 Ir at 1.98–2.01 Å, 3 Sr at 2.59–3.00 Å
O ×1 at 0.6962 0.8464 0.3347; neighbours 1 O at 1.50 Å, 4 Sr at 2.40–2.53 Å
O ×1 at 0.0430 0.7835 0.1171; neighbours 1 Ir at 1.88 Å, 3 Sr at 2.49–2.56 Å
O ×1 at 0.4246 0.0550 0.7426; neighbours 2 Ir at 1.87–1.93 Å, 2 Sr at 2.87–3.33 Å
O ×1 at 0.2998 0.7547 0.2491; neighbours 1 Ir at 1.90 Å, 3 Sr at 2.52–2.66 Å
O ×1 at 0.1114 0.6153 0.5389; neighbours 5 Sr at 2.34–2.93 Å
O ×1 at 0.7688 0.4988 0.0780; neighbours 1 O at 1.49 Å, 4 Sr at 2.37–2.71 Å
O ×1 at 0.8158 0.0512 0.0171; neighbours 1 Ir at 1.99 Å, 4 Sr at 2.55–2.71 Å
O ×1 at 0.6501 0.9478 0.5090; neighbours 1 Ir at 1.81 Å, 3 Sr at 2.49–2.62 Å
O ×1 at 0.4165 0.7064 0.7332; neighbours 1 Ir at 1.90 Å, 3 Sr at 2.44–2.65 Å
O ×1 at 0.2530 0.4023 0.2845; neighbours 1 Ir at 1.83 Å, 3 Sr at 2.44–2.55 Å
O ×1 at 0.1553 0.2168 0.6690; neighbours 2 Ir at 2.00–2.08 Å, 3 Sr at 2.57–3.20 Å
O ×1 at 0.7276 0.7638 0.9221; neighbours 1 Ir at 1.87 Å, 3 Sr at 2.49–2.93 Å
O ×1 at 0.6514 0.5199 0.1516; neighbours 1 O at 1.49 Å, 4 Sr at 2.41–2.72 Å
O ×1 at 0.7763 0.6349 0.6446; neighbours 1 O at 1.51 Å, 4 Sr at 2.41–2.77 Å
O ×1 at 0.3159 0.7286 0.8867; neighbours 1 Ir at 1.85 Å, 1 Sr at 2.40 Å
O ×1 at 0.8819 0.7547 0.7104; neighbours 1 O at 1.51 Å, 3 Sr at 2.42–2.50 Å
O ×1 at 0.9422 0.3559 0.8182; neighbours 1 O at 1.52 Å, 5 Sr at 2.40–3.10 Å
O ×1 at 0.9239 0.3671 0.3911; neighbours 1 O at 1.49 Å, 4 Sr at 2.38–3.37 Å
O ×1 at 0.4227 0.3953 0.6031; neighbours 1 Ir at 1.84 Å, 4 Sr at 2.75–2.92 Å
O ×1 at 0.8802 0.5290 0.3582; neighbours 1 O at 1.49 Å, 6 Sr at 2.46–3.38 Å
O ×1 at 0.2946 0.0086 0.5491; neighbours 1 Ir at 1.84 Å, 2 Sr at 2.44–2.60 Å
O ×1 at 0.9045 0.2199 0.1767; neighbours 1 Ir at 1.83 Å, 3 Sr at 2.48–2.82 Å
O ×1 at 0.5017 0.6172 0.4467; neighbours 6 Sr at 2.40–3.29 Å
O ×1 at 0.5056 0.2120 0.3529; neighbours 1 Ir at 1.95 Å, 5 Sr at 2.51–3.33 Å
O ×1 at 0.0370 0.5063 0.8695; neighbours 1 O at 1.52 Å, 5 Sr at 2.46–3.18 Å
O ×1 at 0.0662 0.0486 0.4227; neighbours 1 Ir at 1.96 Å, 4 Sr at 2.46–3.14 Å
O ×1 at 0.7099 0.2479 0.6798; neighbours 2 Ir at 1.93–2.00 Å, 3 Sr at 2.51–3.38 Å
O ×1 at 0.2119 0.2562 0.0296; neighbours 1 Ir at 1.83 Å, 3 Sr at 2.60–2.79 Å
O ×1 at 0.8155 0.8104 0.2615; neighbours 1 O at 1.50 Å, 5 Sr at 2.47–3.13 Å
O ×1 at 0.5762 0.2136 0.9264; neighbours 1 Ir at 1.94 Å, 3 Sr at 2.38–2.55 Å
O ×1 at 0.1684 0.0278 0.8627; neighbours 1 Ir at 1.98 Å, 3 Sr at 2.40–2.49 Å
Volume 114.8 Å³ per formula unit, formation energy -290 kcal/mol